Relaxed crystal structures (calculated, ±3 kJ/mol per atom)

Li3Nb16Cl40
Space group P1 (No. 1), 177 atoms in the conventional cell
Cell: a = 17.634 Å, b = 17.803 Å, c = 17.808 Å, α = 109.53 °, β = 109.29 °, γ = 109.39 °
Li: neighbours 4 Cl at 2.28–2.58 Å
Nb: neighbours 5 Cl at 2.41–2.83 Å, 0 to 4 Nb at 2.87–2.90 Å
Cl: neighbours 2 Nb at 2.41–2.83 Å, 0 to 2 Li at 2.28–2.58 Å
Volume 1438.2 Å³ per formula unit, formation energy -8654 kJ/mol

LiNb2Te4Cl10O
Space group P1 (No. 1), 18 atoms in the conventional cell
Cell: a = 6.317 Å, b = 8.849 Å, c = 9.058 Å, α = 78.79 °, β = 83.37 °, γ = 73.13 °
Li ×1 at 0.6116 0.3561 0.0005; neighbours 3 Cl at 2.30–2.33 Å, 2 Te at 3.14–3.17 Å
Nb ×1 at 0.5060 0.6558 0.6318; neighbours 1 O at 1.98 Å, 5 Cl at 2.29–2.45 Å
Nb ×1 at 0.4914 0.3602 0.3842; neighbours 1 O at 1.81 Å, 5 Cl at 2.30–2.58 Å
Te ×1 at 0.1889 0.8986 0.1742; neighbours 2 Te at 2.72 Å
Te ×1 at 0.1238 0.1774 0.9739; neighbours 2 Te at 2.72–2.75 Å, 1 Li at 3.17 Å
Te ×1 at 0.9092 0.8068 0.0261; neighbours 2 Te at 2.72 Å
Te ×1 at 0.8528 0.0802 0.8171; neighbours 2 Te at 2.73–2.75 Å, 1 Li at 3.14 Å
Cl ×1 at 0.4801 0.1828 0.1918; neighbours 1 Li at 2.33 Å, 1 Nb at 2.58 Å
Cl ×1 at 0.3401 0.4925 0.8362; neighbours 1 Li at 2.30 Å, 1 Nb at 2.45 Å
Cl ×1 at 0.8528 0.2023 0.4152; neighbours 1 Nb at 2.32 Å
Cl ×1 at 0.1362 0.5164 0.3060; neighbours 1 Nb at 2.37 Å
Cl ×1 at 0.6387 0.5180 0.1634; neighbours 1 Li at 2.30 Å, 1 Nb at 2.46 Å
Cl ×1 at 0.3444 0.1902 0.5638; neighbours 1 Nb at 2.30 Å
Cl ×1 at 0.8520 0.4788 0.7095; neighbours 1 Nb at 2.38 Å
Cl ×1 at 0.6592 0.7994 0.4327; neighbours 1 Nb at 2.29 Å
Cl ×1 at 0.1471 0.7913 0.5758; neighbours 1 Nb at 2.30 Å
Cl ×1 at 0.5193 0.8234 0.8002; neighbours 1 Nb at 2.35 Å
O ×1 at 0.5039 0.4982 0.5049; neighbours 2 Nb at 1.81–1.98 Å
Volume 474.4 Å³ per formula unit, formation energy -2116 kJ/mol

LiNb2Te4Cl10O
Space group P1 (No. 1), 18 atoms in the conventional cell
Cell: a = 6.208 Å, b = 8.939 Å, c = 9.111 Å, α = 78.05 °, β = 72.69 °, γ = 82.45 °
Li ×1 at 0.6245 0.4473 0.0240; neighbours 4 Cl at 2.27–2.42 Å
Nb ×1 at 0.4842 0.3648 0.3811; neighbours 1 O at 1.82 Å, 5 Cl at 2.31–2.55 Å
Nb ×1 at 0.4964 0.6453 0.6376; neighbours 1 O at 1.97 Å, 5 Cl at 2.30–2.45 Å
Te ×1 at 0.8203 0.8293 0.1085; neighbours 2 Te at 2.72 Å
Te ×1 at 0.9078 0.0120 0.8222; neighbours 2 Te at 2.72 Å
Te ×1 at 0.1017 0.9872 0.1887; neighbours 2 Te at 2.72 Å
Te ×1 at 0.1974 0.1656 0.9004; neighbours 2 Te at 2.72 Å
Cl ×1 at 0.5371 0.7798 0.8254; neighbours 1 Nb at 2.37 Å
Cl ×1 at 0.6444 0.1503 0.5114; neighbours 1 Nb at 2.31 Å
Cl ×1 at 0.1366 0.5830 0.7919; neighbours 1 Nb at 2.33 Å
Cl ×1 at 0.8642 0.6978 0.4789; neighbours 1 Nb at 2.36 Å
Cl ×1 at 0.3486 0.8548 0.4953; neighbours 1 Nb at 2.30 Å
Cl ×1 at 0.6561 0.4147 0.7777; neighbours 1 Li at 2.27 Å, 1 Nb at 2.45 Å
Cl ×1 at 0.1209 0.2957 0.5154; neighbours 1 Nb at 2.32 Å
Cl ×1 at 0.3440 0.5723 0.2066; neighbours 1 Li at 2.36 Å, 1 Nb at 2.43 Å
Cl ×1 at 0.8522 0.4175 0.2044; neighbours 1 Nb at 2.41 Å, 1 Li at 2.42 Å
Cl ×1 at 0.4741 0.2100 0.1781; neighbours 1 Li at 2.42 Å, 1 Nb at 2.55 Å
O ×1 at 0.4912 0.5012 0.5025; neighbours 2 Nb at 1.82–1.97 Å
Volume 470.9 Å³ per formula unit, formation energy -2118 kJ/mol

LiNb2Te4Cl10O
Space group P1 (No. 1), 18 atoms in the conventional cell
Cell: a = 6.720 Å, b = 8.227 Å, c = 9.010 Å, α = 82.67 °, β = 87.21 °, γ = 74.52 °
Li ×1 at 0.4003 0.1815 0.7908; neighbours 3 Cl at 2.34–2.60 Å, 2 Te at 3.00 Å
Nb ×1 at 0.5086 0.6471 0.6346; neighbours 1 O at 1.84 Å, 5 Cl at 2.30–2.50 Å
Nb ×1 at 0.4994 0.3494 0.3529; neighbours 1 O at 1.92 Å, 5 Cl at 2.31–2.42 Å
Te ×1 at 0.1711 0.9017 0.1753; neighbours 2 Te at 2.70–2.74 Å
Te ×1 at 0.0515 0.2171 0.0151; neighbours 2 Te at 2.73 Å, 1 Li at 3.00 Å
Te ×1 at 0.9261 0.7908 0.0048; neighbours 2 Te at 2.70–2.73 Å
Te ×1 at 0.8621 0.0864 0.8164; neighbours 2 Te at 2.73 Å, 1 Li at 3.00 Å
Cl ×1 at 0.5031 0.1528 0.1816; neighbours 1 Nb at 2.37 Å
Cl ×1 at 0.3866 0.4692 0.8374; neighbours 1 Li at 2.43 Å, 1 Nb at 2.44 Å
Cl ×1 at 0.8274 0.1931 0.4264; neighbours 1 Nb at 2.32 Å
Cl ×1 at 0.1527 0.5042 0.2868; neighbours 1 Nb at 2.40 Å
Cl ×1 at 0.6161 0.5318 0.1755; neighbours 1 Nb at 2.31 Å
Cl ×1 at 0.3329 0.1873 0.5374; neighbours 1 Li at 2.34 Å, 1 Nb at 2.42 Å
Cl ×1 at 0.8482 0.4971 0.7244; neighbours 1 Nb at 2.41 Å
Cl ×1 at 0.6599 0.8046 0.4575; neighbours 1 Nb at 2.30 Å
Cl ×1 at 0.1710 0.7928 0.5796; neighbours 1 Nb at 2.31 Å
Cl ×1 at 0.4966 0.8516 0.8195; neighbours 1 Nb at 2.50 Å, 1 Li at 2.60 Å
O ×1 at 0.5032 0.4915 0.5055; neighbours 2 Nb at 1.84–1.92 Å
Volume 476.0 Å³ per formula unit, formation energy -2087 kJ/mol

LiNb2Te4Cl10O
Space group P-1 (No. 2), 18 atoms in the conventional cell
Cell: a = 6.589 Å, b = 8.433 Å, c = 9.048 Å, α = 79.74 °, β = 85.60 °, γ = 73.96 °
Li ×1 at 0.5000 0.0000 0.0000; neighbours 2 Cl at 2.35 Å, 4 Te at 3.04–3.08 Å
Nb ×2 at 0.5103 0.6420 0.6350; neighbours 1 O at 1.87 Å, 5 Cl at 2.31–2.50 Å
Te ×2 at 0.1358 0.9092 0.1910; neighbours 2 Te at 2.71–2.75 Å, 1 Li at 3.04 Å
Te ×2 at 0.0399 0.2160 0.0071; neighbours 2 Te at 2.71–2.75 Å, 1 Li at 3.08 Å
Cl ×2 at 0.4886 0.1639 0.1870; neighbours 1 Li at 2.35 Å, 1 Nb at 2.50 Å
Cl ×2 at 0.3948 0.4675 0.8359; neighbours 1 Nb at 2.35 Å
Cl ×2 at 0.8350 0.2039 0.4175; neighbours 1 Nb at 2.32 Å
Cl ×2 at 0.1357 0.5101 0.2934; neighbours 1 Nb at 2.41 Å
Cl ×2 at 0.3425 0.1907 0.5482; neighbours 1 Nb at 2.31 Å
O ×1 at 0.5000 0.5000 0.5000; neighbours 2 Nb at 1.87 Å
Volume 475.2 Å³ per formula unit, formation energy -2050 kJ/mol

Rb6LiNd11Se12Cl16O36
Space group I4/mcm (No. 140), 328 atoms in the conventional cell
Cell: a = 15.738 Å, c = 24.490 Å
Rb ×16 at 0.1186 0.1301 0.5000; neighbours 8 Cl at 3.32–3.65 Å
Rb ×8 at 0.3758 0.8758 0.0000; neighbours 8 Cl at 3.26–3.58 Å
Li ×4 at 0.0000 0.5000 0.2500; neighbours 8 O at 2.48 Å
Nd ×16 at 0.8787 0.6213 0.3761; neighbours 4 O at 2.43–2.46 Å, 4 Cl at 2.81–2.94 Å
Nd ×16 at 0.2571 0.0000 0.2500; neighbours 10 O at 2.42–2.76 Å
Nd ×4 at 0.0000 0.0000 0.2500; neighbours 8 O at 2.40 Å
Nd ×8 at 0.7500 0.2500 0.2500; neighbours 10 O at 2.48–2.59 Å
Se ×16 at 0.8924 0.6076 0.1715; neighbours 3 O at 1.70 Å
Se ×32 at 0.1215 0.8505 0.1596; neighbours 3 O at 1.68–1.73 Å
Cl ×16 at 0.2386 0.7386 0.0760; neighbours 1 Nd at 2.86 Å, 3 Rb at 3.36–3.58 Å
Cl ×8 at 0.5000 0.0000 0.4240; neighbours 2 Nd at 2.94 Å, 2 Rb at 3.33 Å
Cl ×8 at 0.0000 0.0000 0.4224; neighbours 4 Rb at 3.36 Å
Cl ×32 at 0.0062 0.2652 0.4246; neighbours 1 Nd at 2.81 Å, 3 Rb at 3.26–3.65 Å
O ×32 at 0.2923 0.6208 0.3026; neighbours 1 Se at 1.70 Å, 2 Nd at 2.42–2.50 Å
O ×32 at 0.7462 0.1237 0.3177; neighbours 1 Se at 1.73 Å, 3 Nd at 2.43–2.59 Å
O ×32 at 0.4974 0.8791 0.1854; neighbours 1 Se at 1.70 Å, 2 Nd at 2.46–2.49 Å, 1 Li at 2.48 Å
O ×32 at 0.8754 0.0379 0.3007; neighbours 1 Se at 1.68 Å, 2 Nd at 2.40–2.50 Å
O ×16 at 0.3599 0.1401 0.2655; neighbours 1 Se at 1.70 Å, 3 Nd at 2.48–2.76 Å
Volume 1516.5 Å³ per formula unit, formation energy -17889 kJ/mol
Same arrangement of atoms: Rb6LiPr11Se12Cl16O36

Rb2LiNdCl6
Space group Fm-3m (No. 225), 40 atoms in the conventional cell
Cell: a = 10.376 Å
Rb ×8 at 0.2500 0.2500 0.7500; neighbours 12 Cl at 3.67 Å
Li ×4 at 0.0000 0.0000 0.5000; neighbours 6 Cl at 2.51 Å
Nd ×4 at 0.0000 0.0000 0.0000; neighbours 6 Cl at 2.68 Å
Cl ×24 at 0.7582 0.0000 0.5000; neighbours 1 Li at 2.51 Å, 1 Nd at 2.68 Å, 4 Rb at 3.67 Å
Volume 279.3 Å³ per formula unit, formation energy -2325 kJ/mol
Same arrangement of atoms: Na2BiNbO6, Rb2AgCeF6, Cs2TlInCl6, Cs2InGaI6

LiClO2
Space group P4_2/ncm (No. 138), 16 atoms in the conventional cell, origin choice 2
Cell: a = 4.700 Å, c = 10.091 Å
Li ×4 at 0.7500 0.2500 0.7500; neighbours 4 O at 1.95 Å
Cl ×4 at 0.2500 0.2500 0.5660; neighbours 2 O at 1.58 Å
O ×8 at 0.0566 0.0566 0.6563; neighbours 1 Cl at 1.58 Å, 2 Li at 1.95 Å
Volume 55.7 Å³ per formula unit, formation energy -334 kJ/mol